# Mixtures of solids and their lowest-energy products at 0 K (computed, from a machine-learned potential)

Ac2S3 + Rh2S3: no products of lower energy found
CrN + LaN: no products of lower energy found
6 SbCl5 + 10 Rh = 7 RhCl3 + 3 SbCl3 + 3 RhSb   -8.80 ± 0.8 eV
LuBr3 + PBr5: no products of lower energy found
AgF + LiF: no products of lower energy found
5 Bi2Se3 + 6 Ag = Bi4Se3 + 6 AgBiSe2   -0.26 ± 1.2 eV

* * *

TiO2 + WO3: no products of lower energy found
8 Yb2S3 + 9 Co → Co9S8 + 16 YbS   -324 ± 130 kJ/mol
As2O3 + 2 Ho → 2 As + Ho2O3   -1223 ± 13 kJ/mol
PuO2 + CeO2: no products of lower energy found
BCl3 + CCl4: no products of lower energy found
Yb2O3 + PbO2: no products of lower energy found
MoF6 + SiF4: no products of lower energy found
CeI3 + SnI4: no products of lower energy found